Crystal structure (computed, ±0.03 eV per atom)

### HfSnSiS2O12
Space group P1 (No. 1), 102 atoms in the conventional cell
Cell: a = 8.613 Å, b = 8.618 Å, c = 22.656 Å, α = 89.78 °, β = 89.84 °, γ = 60.09 °
Hf: neighbours 6 O at 1.89–2.24 Å
Si: neighbours 4 O at 1.60–1.63 Å
Sn: neighbours 6 O at 1.89–2.17 Å
S: neighbours 4 O at 1.45–1.48 Å
O: neighbours 0 to 1 S at 1.45–1.48 Å, 0 to 1 Sn at 1.89–2.17 Å, 0 to 1 Si at 1.60–1.63 Å, 0 to 1 Hf at 1.89–2.24 Å
Volume 242.9 Å³ per formula unit, formation energy -38.01 eV per formula unit